Relaxed crystal structures (calculated, machine-learned potential, ±3 kJ/mol per atom)

### NaV4O10
Space group P-1 (No. 2), 90 atoms in the conventional cell
Cell: a = 7.794 Å, b = 10.368 Å, c = 14.385 Å, α = 89.87 °, β = 76.72 °, γ = 78.20 °
Na ×2 at 0.9326 0.3565 0.5014; neighbours 5 O at 2.17–2.42 Å
Na ×2 at 0.9308 0.3578 0.0194; neighbours 5 O at 2.19–2.44 Å
Na ×2 at 0.9299 0.3654 0.7584; neighbours 5 O at 2.21–2.44 Å
V ×2 at 0.3492 0.0924 0.4562; neighbours 6 O at 1.59–2.21 Å
V ×2 at 0.3349 0.0908 0.2076; neighbours 6 O at 1.58–2.33 Å
V ×2 at 0.3470 0.0921 0.9554; neighbours 6 O at 1.58–2.26 Å
V ×2 at 0.3485 0.0984 0.7060; neighbours 6 O at 1.59–2.28 Å
V ×2 at 0.7635 0.1273 0.9054; neighbours 6 O at 1.63–2.25 Å
V ×2 at 0.7597 0.1212 0.4032; neighbours 6 O at 1.60–2.22 Å
V ×2 at 0.8018 0.1054 0.6494; neighbours 6 O at 1.64–2.45 Å
V ×2 at 0.7999 0.1015 0.1496; neighbours 6 O at 1.62–2.43 Å
V ×2 at 0.4451 0.3896 0.1955; neighbours 5 O at 1.59–2.11 Å
V ×2 at 0.4321 0.4032 0.9464; neighbours 5 O at 1.61–1.98 Å
V ×2 at 0.4298 0.4052 0.4460; neighbours 5 O at 1.62–1.97 Å
V ×2 at 0.4317 0.4037 0.6982; neighbours 5 O at 1.59–2.00 Å
O ×2 at 0.3742 0.0395 0.3288; neighbours 4 V at 1.87–2.28 Å
O ×2 at 0.3845 0.0443 0.5773; neighbours 4 V at 1.88–2.22 Å
O ×2 at 0.3771 0.0435 0.0796; neighbours 4 V at 1.84–2.26 Å
O ×2 at 0.3773 0.0433 0.8245; neighbours 4 V at 1.84–2.33 Å
O ×2 at 0.1549 0.1860 0.4808; neighbours 1 V at 1.59 Å, 1 Na at 2.17 Å
O ×2 at 0.1538 0.1869 0.9777; neighbours 1 V at 1.58 Å, 1 Na at 2.19 Å
O ×2 at 0.1522 0.1896 0.7295; neighbours 1 V at 1.59 Å, 1 Na at 2.21 Å
O ×2 at 0.1462 0.1896 0.2324; neighbours 1 V at 1.58 Å
O ×2 at 0.7331 0.0791 0.0360; neighbours 3 V at 1.85–1.99 Å
O ×2 at 0.7368 0.0816 0.5304; neighbours 3 V at 1.85–2.04 Å
O ×2 at 0.7400 0.0763 0.2859; neighbours 3 V at 1.80–2.06 Å
O ×2 at 0.7412 0.0809 0.7786; neighbours 3 V at 1.84–1.98 Å
O ×2 at 0.4942 0.2113 0.4371; neighbours 3 V at 1.82–2.03 Å
O ×2 at 0.4860 0.2153 0.1925; neighbours 3 V at 1.77–2.43 Å
O ×2 at 0.4921 0.2108 0.9380; neighbours 3 V at 1.81–2.06 Å
O ×2 at 0.4856 0.2221 0.6874; neighbours 3 V at 1.81–2.45 Å
O ×2 at 0.8182 0.2608 0.3946; neighbours 1 V at 1.60 Å, 1 Na at 2.27 Å
O ×2 at 0.8301 0.2514 0.1476; neighbours 1 V at 1.62 Å, 1 Na at 2.22 Å
O ×2 at 0.8155 0.2724 0.8997; neighbours 1 V at 1.63 Å, 2 Na at 2.32–2.37 Å
O ×2 at 0.8362 0.2561 0.6438; neighbours 1 V at 1.64 Å, 2 Na at 2.33 Å
O ×2 at 0.2303 0.4283 0.2212; neighbours 1 V at 1.59 Å, 1 Na at 2.23 Å
O ×2 at 0.2148 0.4317 0.9764; neighbours 1 V at 1.61 Å, 2 Na at 2.24–2.44 Å
O ×2 at 0.2169 0.4360 0.7243; neighbours 1 V at 1.59 Å, 1 Na at 2.44 Å
O ×2 at 0.2121 0.4337 0.4727; neighbours 1 V at 1.62 Å, 2 Na at 2.22–2.42 Å
O ×2 at 0.5137 0.4183 0.0644; neighbours 3 V at 1.88–1.98 Å
O ×2 at 0.5106 0.4170 0.3091; neighbours 3 V at 1.86–2.00 Å
O ×2 at 0.5074 0.4205 0.5650; neighbours 3 V at 1.89–1.96 Å
O ×2 at 0.5042 0.4176 0.8090; neighbours 3 V at 1.82–2.11 Å
O ×2 at 0.9946 0.9983 0.3790; neighbours 2 V at 1.69–1.96 Å
O ×2 at 0.0041 0.9980 0.1251; neighbours 2 V at 1.69–1.96 Å
Volume 184.4 Å³ per formula unit, formation energy -3451 kJ/mol

### Na3VO3
Space group P2_1/c (No. 14), 28 atoms in the conventional cell
Cell: a = 5.820 Å, b = 12.478 Å, c = 6.234 Å, β = 122.36 °
Na ×4 at 0.4462 0.7208 0.1389; neighbours 5 O at 2.30–2.60 Å
Na ×4 at 0.4680 0.9827 0.2477; neighbours 4 O at 2.29–2.35 Å
Na ×4 at 0.9235 0.0950 0.2886; neighbours 5 O at 2.35–2.71 Å
V ×4 at 0.0791 0.3358 0.3335; neighbours 4 O at 1.86–1.97 Å
O ×4 at 0.5554 0.8724 0.0034; neighbours 1 V at 1.86 Å, 5 Na at 2.30–2.41 Å
O ×4 at 0.8179 0.4373 0.1193; neighbours 1 V at 1.88 Å, 5 Na at 2.29–2.49 Å
O ×4 at 0.0256 0.2284 0.0799; neighbours 2 V at 1.90–1.97 Å, 4 Na at 2.38–2.71 Å
Volume 95.6 Å³ per formula unit, formation energy -1296 kJ/mol

### Na2V2O5
Space group P2_1/c (No. 14), 36 atoms in the conventional cell
Cell: a = 8.432 Å, b = 5.391 Å, c = 12.093 Å, β = 101.73 °
Na ×4 at 0.8493 0.1784 0.5292; neighbours 5 O at 2.30–2.64 Å
Na ×4 at 0.6136 0.7570 0.5571; neighbours 4 O at 2.32–2.39 Å
V ×4 at 0.6015 0.2791 0.7276; neighbours 4 O at 1.71–1.85 Å
V ×4 at 0.9793 0.1411 0.8282; neighbours 4 O at 1.68–1.85 Å
O ×4 at 0.8921 0.7566 0.5592; neighbours 1 V at 1.68 Å, 3 Na at 2.32–2.64 Å
O ×4 at 0.6047 0.1934 0.5922; neighbours 1 V at 1.71 Å, 3 Na at 2.32–2.39 Å
O ×4 at 0.0087 0.8230 0.7993; neighbours 2 V at 1.78–1.85 Å, 1 Na at 2.31 Å
O ×4 at 0.5662 0.6125 0.7279; neighbours 2 V at 1.82–1.85 Å, 1 Na at 2.32 Å
O ×4 at 0.2300 0.7104 0.6576; neighbours 2 V at 1.81–1.85 Å, 1 Na at 2.30 Å
Volume 134.5 Å³ per formula unit, formation energy -1984 kJ/mol